Crystal structure (computed, from a machine-learned potential, ±3 kJ/mol per atom)

### Cs4MgTi2S6
Space group Cm (No. 8), 26 atoms in the conventional cell
Cell: a = 7.311 Å, b = 14.772 Å, c = 7.155 Å, β = 90.77 °
Cs ×4 at 0.8689 0.8282 0.3714
Cs ×4 at 0.6425 0.6774 0.8460
Mg ×2 at 0.8005 0.0000 0.0041
Ti ×2 at 0.5405 0.0000 0.7160
Ti ×2 at 0.3983 0.0000 0.2546
S ×4 at 0.4344 0.8856 0.5096
S ×4 at 0.0518 0.6090 0.0270
S ×2 at 0.8637 0.0000 0.6800
S ×2 at 0.5935 0.5000 0.1612
Volume 386.3 Å³ per formula unit, formation energy -1779 kJ/mol